Relaxed crystal structures (calculated, ±1.2 kcal/mol per atom)

TaFe4Si
Space group P-3m1 (No. 164), 12 atoms in the conventional cell
Cell: a = 4.817 Å, c = 7.469 Å
Ta ×2; neighbours 1 Si at 2.74 Å, 12 Fe at 2.76–2.84 Å, 3 Ta at 3.00 Å
Fe ×1; neighbours 6 Fe at 2.31 Å, 6 Si at 2.81 Å
Fe ×1; neighbours 6 Fe at 2.39 Å, 6 Ta at 2.84 Å
Fe ×6; neighbours 6 Fe at 2.31–2.47 Å, 3 Si at 2.62–2.78 Å, 3 Ta at 2.76–2.83 Å
Si ×2; neighbours 12 Fe at 2.62–2.81 Å, 1 Ta at 2.74 Å
Volume 75.1 Å³ per formula unit, formation energy -2 kcal/mol

Ta6Fe16Si7
Space group Fm-3m (No. 225), 116 atoms in the conventional cell
Cell: a = 11.190 Å
Ta ×24; neighbours 8 Fe at 2.75 Å, 5 Si at 2.85–3.35 Å, 4 Ta at 3.18 Å
Fe ×32; neighbours 3 Si at 2.29 Å, 6 Fe at 2.44–2.47 Å, 3 Ta at 2.75 Å
Fe ×32; neighbours 4 Si at 2.32–2.46 Å, 6 Fe at 2.47–2.67 Å, 3 Ta at 2.76 Å
Si ×4; neighbours 8 Fe at 2.32 Å, 6 Ta at 3.35 Å
Si ×24; neighbours 8 Fe at 2.29–2.46 Å, 4 Ta at 2.85 Å
Volume 350.3 Å³ per formula unit, formation energy -253 kcal/mol

TaFeSi
Space group Pnma (No. 62), 12 atoms in the conventional cell
Cell: a = 6.142 Å, b = 3.720 Å, c = 6.995 Å
Ta ×4; neighbours 6 Si at 2.64–3.36 Å, 6 Fe at 2.75–2.90 Å, 6 Ta at 3.20–3.72 Å
Fe ×4; neighbours 4 Si at 2.29–2.37 Å, 6 Ta at 2.75–2.90 Å, 2 Fe at 2.76 Å
Si ×4; neighbours 4 Fe at 2.29–2.37 Å, 6 Ta at 2.64–3.36 Å
Volume 40.0 Å³ per formula unit, formation energy -42 kcal/mol

TbFe2Si2
Space group I4/mmm (No. 139), 10 atoms in the conventional cell
Cell: a = 3.941 Å, c = 9.668 Å
Tb ×2; neighbours 10 Si at 3.06–3.57 Å, 8 Fe at 3.12 Å, 4 Tb at 3.94 Å
Fe ×4; neighbours 4 Si at 2.29 Å, 4 Fe at 2.79 Å, 4 Tb at 3.12 Å
Si ×4; neighbours 4 Fe at 2.29 Å, 1 Si at 2.52 Å, 5 Tb at 3.06–3.57 Å
Volume 75.1 Å³ per formula unit, formation energy -72 kcal/mol


Relaxed crystal structures (±0.05 eV/atom)

Tb4Fe29Si5
Space group C2/m (No. 12), 76 atoms in the conventional cell
Cell: a = 9.568 Å, b = 8.394 Å, c = 12.698 Å, β = 99.90 °
Tb ×4 at 0.6577 0.0000 0.4216; neighbours 17 Fe at 2.95–3.26 Å, 2 Si at 3.26 Å, 3 Tb at 3.89–4.85 Å
Tb ×4 at 0.6566 0.0000 0.9216; neighbours 16 Fe at 2.95–3.20 Å, 3 Si at 3.25 Å, 1 Tb at 3.87 Å
Fe ×8 at 0.5006 0.7973 0.7503; neighbours 2 Si at 2.42 Å, 9 Fe at 2.49–3.40 Å, 2 Tb at 2.96 Å
Fe ×8 at 0.3517 0.3499 0.6009; neighbours 10 Fe at 2.42–3.38 Å, 1 Si at 2.43 Å, 2 Tb at 2.95 Å
Fe ×8 at 0.8497 0.8509 0.1001; neighbours 2 Si at 2.42 Å, 9 Fe at 2.50–3.36 Å, 2 Tb at 2.95 Å
Fe ×4 at 0.3396 0.0000 0.3249; neighbours 2 Si at 2.40 Å, 7 Fe at 2.46–2.58 Å, 3 Tb at 3.08–3.21 Å
Fe ×4 at 0.3415 0.0000 0.8262; neighbours 2 Si at 2.41 Å, 7 Fe at 2.47–2.60 Å, 3 Tb at 3.05–3.20 Å
Fe ×8 at 0.5938 0.7481 0.5800; neighbours 1 Si at 2.42 Å, 8 Fe at 2.42–2.60 Å, 3 Tb at 3.05–3.20 Å
Fe ×8 at 0.5938 0.7460 0.0795; neighbours 2 Si at 2.40 Å, 7 Fe at 2.46–2.59 Å, 3 Tb at 3.06–3.20 Å
Fe ×4 at 0.9046 0.0000 0.2975; neighbours 11 Fe at 2.35–2.77 Å, 2 Si at 2.59 Å, 1 Tb at 3.06 Å
Fe ×4 at 0.9053 0.0000 0.7975; neighbours 10 Fe at 2.35–2.78 Å, 3 Si at 2.57 Å, 1 Tb at 3.07 Å
Fe ×2 at 0.0000 0.0000 0.5000; neighbours 10 Fe at 2.42–2.58 Å, 2 Tb at 3.26 Å
Si ×2 at 0.5000 0.5000 0.0000; neighbours 10 Fe at 2.40–2.57 Å, 2 Tb at 3.27 Å
Si ×8 at 0.2507 0.7497 0.7508; neighbours 10 Fe at 2.40–2.59 Å, 2 Tb at 3.25 Å
Volume 502.3 Å³ per formula unit, formation energy -0.167 eV/atom

---

Tb3Fe2Si3
Space group Cmcm (No. 63), 32 atoms in the conventional cell
Cell: a = 4.093 Å, b = 10.512 Å, c = 13.664 Å
Tb ×4 at 0.0000 0.3665 0.7500; neighbours 5 Si at 2.86–3.26 Å, 4 Fe at 3.21 Å, 8 Tb at 3.54–4.09 Å
Tb ×8 at 0.0000 0.0805 0.6127; neighbours 7 Si at 2.95–3.28 Å, 4 Fe at 2.99–3.15 Å, 7 Tb at 3.51–4.09 Å
Fe ×8 at 0.0000 0.2159 0.0800; neighbours 4 Si at 2.34–2.59 Å, 6 Tb at 2.99–3.21 Å, 2 Fe at 3.08 Å
Si ×4 at 0.5000 0.1761 0.7500; neighbours 2 Fe at 2.59 Å, 7 Tb at 2.86–3.26 Å
Si ×8 at 0.0000 0.3780 0.5400; neighbours 3 Fe at 2.34–2.36 Å, 6 Tb at 2.87–3.28 Å
Volume 147.0 Å³ per formula unit, formation energy -0.661 eV/atom

---

TbFe4Si2
Space group P4_2/mnm (No. 136), 14 atoms in the conventional cell
Cell: a = 7.128 Å, c = 3.782 Å
Tb ×2 at 0.5000 0.5000 0.0000; neighbours 6 Si at 2.85–2.90 Å, 12 Fe at 3.12–3.19 Å, 2 Tb at 3.78 Å
Fe ×8 at 0.0889 0.6503 0.0000; neighbours 3 Si at 2.38 Å, 6 Fe at 2.49–2.63 Å, 3 Tb at 3.12–3.19 Å
Si ×4 at 0.7824 0.7824 0.0000; neighbours 6 Fe at 2.38 Å, 3 Tb at 2.85–2.90 Å
Volume 96.1 Å³ per formula unit, formation energy -0.392 eV/atom
Same arrangement of atoms: YFe4Ge2, SrPt2Cd4, CaCu4P2